Crystal structures of Rb4NaW2N5O (calculated, ±2 kcal/mol)

a) P-1, 302.4 Å³ per formula unit, relative energy 192.1 kcal/mol
   Rb: 1 O at 2.86–3.07 Å, 3 to 5 N at 2.84–3.40 Å
   Na: 3 N at 2.50–2.72 Å
   W: 1 to 3 N at 1.74–2.00 Å, 0 to 1 W at 2.47 Å
   N: 0 to 1 W at 1.74–2.00 Å, 0 to 1 Na at 2.50–2.72 Å, 0 to 4 Rb at 2.84–3.40 Å, 0 to 1 N at 1.25 Å, 0 to 1 O at 1.33 Å
   O: 1 N at 1.33 Å, 4 Rb at 2.86–3.07 Å

b) P-1, 255.6 Å³ per formula unit, relative energy 0.0 kcal/mol
   Rb: 4 to 7 N at 2.81–3.77 Å, 1 to 3 O at 2.75–3.72 Å
   Na: 4 N at 2.44–2.47 Å
   W: 3 to 4 N at 1.79–1.96 Å, 0 to 1 O at 1.83 Å
   N: 1 to 2 W at 1.79–1.96 Å, 4 to 6 Rb at 2.81–3.77 Å, 0 to 2 Na at 2.44–2.47 Å
   O: 1 W at 1.83 Å, 6 Rb at 2.75–3.72 Å

* * *

Crystal structures of RbYMo2O8 (±1.9 kcal/mol)

A) Pbcn, 190.2 Å³ per formula unit, relative energy 0.9 kcal/mol; a = 5.068 Å, b = 18.911 Å, c = 7.937 Å
   Rb (0.000, 0.227, 0.750): 10 O at 2.80–3.66 Å
   Y (0.000, 0.995, 0.750): 8 O at 2.27–2.49 Å
   Mo (0.023, 0.597, 0.513): 6 O at 1.72–2.73 Å
   O (0.102, 0.682, 0.980): 1 Mo at 1.72 Å, 3 Rb at 2.80–3.66 Å
   O (0.268, 0.904, 0.835): 1 Mo at 1.76 Å, 1 Y at 2.29 Å, 1 Rb at 3.62 Å
   O (0.251, 0.967, 0.504): 2 Mo at 1.84–2.72 Å, 2 Y at 2.39–2.49 Å
   O (0.241, 0.590, 0.688): 2 Mo at 1.78–2.73 Å, 1 Y at 2.27 Å, 1 Rb at 2.94 Å
B) C2/c, 157.6 Å³ per formula unit, relative energy 0.0 kcal/mol; a = 10.564 Å, b = 10.306 Å, c = 7.650 Å, β = 130.8 °
   Rb (0.000, 0.194, 0.250): 12 O at 2.78–3.23 Å
   Y (0.000, 0.769, 0.250): 8 O at 2.25–2.61 Å
   Mo (0.805, 0.499, 0.262): 6 O at 1.74–2.41 Å
   O (0.812, 0.422, 0.066): 2 Mo at 1.74–2.41 Å, 2 Rb at 2.78 Å
   O (0.270, 0.659, 0.373): 1 Mo at 1.82 Å, 2 Y at 2.37–2.61 Å, 1 Rb at 3.14 Å
   O (0.025, 0.608, 0.471): 2 Mo at 1.96–2.09 Å, 1 Y at 2.25 Å, 1 Rb at 3.09 Å
   O (0.627, 0.425, 0.196): 1 Mo at 1.77 Å, 1 Y at 2.30 Å, 2 Rb at 2.99–3.23 Å

* * *

Rb2LiYE6 in Fm-3m (No. 225): E = F, Cl and Br (±0.03 eV per atom)

compound	a (Å)	volume per formula unit (Å³)	E–Li distance (Å)	formation energy from the elements (eV per formula unit)
Rb2LiYF6	8.484	152.6	2.09	-36.14
Rb2LiYCl6	10.228	267.5	2.51	-24.51
Rb2LiYBr6	10.826	317.2	2.66	-20.60

* * *

Crystal structures of Rb3YO3 (±1.1 kcal/mol)

1) C2/m, 164.5 Å³ per formula unit, relative energy 2.2 kcal/mol; a = 7.632 Å, b = 12.177 Å, c = 7.160 Å, β = 98.7 °
   Rb (0.860, 0.500, 0.638): 5 O at 2.62–3.13 Å
   Rb (0.000, 0.204, 0.500): 6 O at 2.77–3.48 Å
   Rb (0.000, 0.742, 0.000): 6 O at 2.84–3.47 Å
   Y (0.681, 0.500, 0.148): 4 O at 2.10–2.19 Å
   O (0.601, 0.500, 0.841): 2 Y at 2.17–2.19 Å, 5 Rb at 2.62–3.48 Å
   O (0.812, 0.641, 0.268): 1 Y at 2.10 Å, 6 Rb at 2.77–3.20 Å

2) P2_1/c, 164.3 Å³ per formula unit, relative energy 0.0 kcal/mol; a = 7.669 Å, b = 7.296 Å, c = 11.759 Å, β = 92.7 °
   Rb (0.644, 0.841, 0.578): 4 O at 2.75–2.94 Å
   Rb (0.073, 0.126, 0.664): 6 O at 2.76–3.56 Å
   Rb (0.619, 0.303, 0.689): 5 O at 2.69–3.28 Å
   Y (0.160, 0.593, 0.571): 4 O at 2.09–2.20 Å
   O (0.260, 0.860, 0.554): 1 Y at 2.11 Å, 6 Rb at 2.76–3.54 Å
   O (0.880, 0.547, 0.592): 2 Y at 2.19 Å, 4 Rb at 2.81–3.50 Å
   O (0.297, 0.449, 0.700): 1 Y at 2.09 Å, 5 Rb at 2.69–3.56 Å

* * *

Crystal structures of Rb2YN5O15 (±7 meV/atom)

1) P3_121, 326.3 Å³ per formula unit, relative energy 0 meV/atom; a = 11.129 Å, c = 9.127 Å
   Rb: 10 to 11 O at 2.71–3.75 Å
   Y: 10 O at 2.37–2.50 Å
   N: 3 O at 1.21–1.28 Å
   O: 1 N at 1.21–1.28 Å, 0 to 1 Y at 2.37–2.50 Å, 1 to 2 Rb at 2.71–3.75 Å

2) P3_1, 325.9 Å³ per formula unit, relative energy 0 meV/atom; a = 11.102 Å, c = 9.159 Å
   Rb: 10 O at 2.75–3.66 Å
   Y: 10 O at 2.36–2.54 Å
   N: 3 O at 1.21–1.28 Å
   O: 1 N at 1.21–1.28 Å, 0 to 1 Y at 2.36–2.54 Å, 1 to 2 Rb at 2.75–3.66 Å

* * *

Crystal structures of Rb3YCl6

1) Fm-3m, 355.1 Å³ per formula unit, relative energy 88 meV/atom; a = 11.241 Å
   Rb: 6 to 12 Cl at 3.02–3.98 Å
   Y: 6 Cl at 2.60 Å
   Cl: 1 Y at 2.60 Å, 5 Rb at 3.02–3.98 Å
2) C2/c, 310.0 Å³ per formula unit, relative energy 0 meV/atom; a = 25.477 Å, b = 7.829 Å, c = 12.605 Å, β = 99.4 °
   Rb: 8 to 10 Cl at 3.16–4.15 Å
   Y: 6 Cl at 2.60–2.64 Å
   Cl: 1 Y at 2.60–2.64 Å, 4 to 5 Rb at 3.16–4.15 Å

* * *

Crystal structures of RbMg14YO16

A) Pmmm, 334.4 Å³ per formula unit, relative energy 20 meV/atom; a = 4.419 Å, b = 8.593 Å, c = 8.807 Å
   Rb: 6 O at 2.21–2.42 Å
   Y: 6 O at 2.07–2.25 Å
   Mg: 6 O at 1.88–2.32 Å
   O: 4 to 6 Mg at 1.88–2.32 Å, 0 to 2 Y at 2.07–2.25 Å, 0 to 2 Rb at 2.21–2.42 Å

B) P4/mmm, 331.1 Å³ per formula unit, relative energy 0 meV/atom; a = 8.642 Å, c = 4.433 Å
   Rb: 6 O at 2.22–2.42 Å
   Y: 6 O at 2.20–2.22 Å
   Mg: 6 O at 1.90–2.28 Å
   O: 4 to 6 Mg at 1.90–2.28 Å, 0 to 2 Y at 2.20–2.22 Å, 0 to 2 Rb at 2.22–2.42 Å

* * *

Crystal structures of RbMg14Y (±10 kJ/mol)

a) P-6m2, 409.4 Å³ per formula unit, energy above the lowest 51.1 kJ/mol; a = 6.705 Å, c = 10.514 Å
   Rb (0.000, 0.000, 0.500): 12 Mg at 3.35–3.40 Å
   Y (0.000, 0.000, 0.000): 12 Mg at 3.23–3.35 Å
   Mg (0.004, 0.502, 0.000): 10 Mg at 3.15–3.40 Å, 2 Y at 3.35 Å
   Mg (0.010, 0.505, 0.500): 10 Mg at 3.25–3.46 Å, 2 Rb at 3.35 Å
   Mg (0.173, 0.827, 0.240): 10 Mg at 3.15–3.49 Å, 1 Y at 3.23 Å, 1 Rb at 3.40 Å
   Mg (0.667, 0.333, 0.251): 12 Mg at 3.29–3.36 Å

b) P4/mmm, 405.0 Å³ per formula unit, energy above the lowest 0.0 kJ/mol; a = 6.977 Å, c = 8.321 Å
   Rb (0.500, 0.500, 0.000): 14 Mg at 3.42–4.16 Å, 4 Y at 4.93 Å
   Y (0.000, 0.000, 0.000): 12 Mg at 3.27–3.49 Å, 4 Rb at 4.93 Å
   Mg (0.000, 0.000, 0.500): 12 Mg at 3.04–3.49 Å
   Mg (0.500, 0.500, 0.500): 12 Mg at 3.20–3.49 Å, 2 Rb at 4.16 Å
   Mg (0.500, 0.000, 0.000): 8 Mg at 3.35 Å, 2 Rb at 3.49 Å, 2 Y at 3.49 Å
   Mg (0.500, 0.000, 0.500): 12 Mg at 3.12–3.49 Å
   Mg (0.240, 0.760, 0.271): 8 Mg at 3.04–3.35 Å, 1 Y at 3.27 Å, 1 Rb at 3.42 Å

* * *

Crystal structures of RbMg6Y (±1.2 kcal/mol)

a) P-6m2, 225.1 Å³ per formula unit, relative energy 0.0 kcal/mol; a = 6.969 Å, c = 5.354 Å
   Rb (0.667, 0.333, 0.500): 12 Mg at 3.47–3.48 Å, 6 Y at 4.83 Å, 2 Rb at 5.35 Å
   Y (0.000, 0.000, 0.000): 12 Mg at 3.35–3.49 Å, 6 Rb at 4.83 Å
   Mg (0.484, 0.968, 0.000): 6 Mg at 3.15–3.30 Å, 2 Rb at 3.47 Å, 2 Y at 3.49 Å
   Mg (0.166, 0.332, 0.500): 8 Mg at 3.30–3.49 Å, 2 Y at 3.35 Å, 2 Rb at 3.48 Å

b) P4/mmm, 231.7 Å³ per formula unit, relative energy 4.5 kcal/mol; a = 7.003 Å, c = 4.724 Å
   Rb (0.000, 0.000, 0.500): 12 Mg at 3.50–3.60 Å, 2 Rb at 4.72 Å, 4 Y at 4.95 Å
   Y (0.500, 0.500, 0.500): 12 Mg at 3.25–3.50 Å, 2 Y at 4.72 Å, 4 Rb at 4.95 Å
   Mg (0.000, 0.500, 0.500): 8 Mg at 3.43 Å, 2 Y at 3.50 Å, 2 Rb at 3.50 Å
   Mg (0.274, 0.274, 0.000): 6 Mg at 3.16–3.43 Å, 2 Y at 3.25 Å, 2 Rb at 3.60 Å

* * *

Crystal structures of Rb3Y (±7 meV/atom)

A) Fm-3m, 253.7 Å³ per formula unit, energy above the lowest 4 meV/atom
   Rb: 10 Rb at 4.35–5.02 Å, 4 Y at 4.35 Å
   Rb: 8 Rb at 4.35 Å, 6 Y at 5.02 Å
   Y: 14 Rb at 4.35–5.02 Å

B) I4/mmm, 252.6 Å³ per formula unit, energy above the lowest 0 meV/atom
   Rb: 8 Rb at 4.43–4.49 Å, 4 Y at 4.49 Å
   Rb: 4 Y at 4.43 Å, 8 Rb at 4.49 Å
   Y: 12 Rb at 4.43–4.49 Å